Relaxed crystal structures (calculated, machine-learned potential, ±1.2 kcal/mol per atom)

LiMn2P2O8
Space group P1 (No. 1), 13 atoms in the conventional cell
Cell: a = 4.743 Å, b = 5.109 Å, c = 6.040 Å, α = 87.81 °, β = 73.86 °, γ = 76.87 °
Li ×1 at 0.3260 0.6692 0.0174; neighbours 4 O at 1.85–2.19 Å
Mn ×1 at 0.9647 0.7556 0.6692; neighbours 6 O at 2.06–2.43 Å
Mn ×1 at 0.0135 0.2399 0.3543; neighbours 6 O at 1.92–2.26 Å
P ×1 at 0.3485 0.1808 0.7616; neighbours 4 O at 1.52–1.59 Å
P ×1 at 0.6542 0.8304 0.2301; neighbours 4 O at 1.51–1.57 Å
O ×1 at 0.1957 0.3515 0.5830; neighbours 1 P at 1.59 Å, 2 Mn at 1.98–2.11 Å
O ×1 at 0.3006 0.8951 0.3252; neighbours 1 P at 1.57 Å, 2 Mn at 1.95–2.43 Å, 1 Li at 2.19 Å
O ×1 at 0.2617 0.9106 0.7889; neighbours 1 P at 1.52 Å, 1 Li at 1.86 Å, 1 Mn at 2.06 Å
O ×1 at 0.2518 0.3341 0.9910; neighbours 1 P at 1.52 Å, 1 Li at 1.85 Å, 1 Mn at 2.26 Å
O ×1 at 0.7191 0.6952 0.9984; neighbours 1 P at 1.51 Å, 1 Li at 1.87 Å, 1 Mn at 2.06 Å
O ×1 at 0.7719 0.0860 0.2118; neighbours 1 P at 1.52 Å, 1 Mn at 1.92 Å
O ×1 at 0.6911 0.1388 0.6586; neighbours 1 P at 1.54 Å, 2 Mn at 2.10–2.17 Å
O ×1 at 0.7959 0.6265 0.3894; neighbours 1 P at 1.56 Å, 2 Mn at 2.00–2.24 Å
Volume 136.9 Å³ per formula unit, formation energy -730 kcal/mol

HfPd5
Space group Cmmm (No. 65), 12 atoms in the conventional cell
Cell: a = 3.954 Å, b = 11.617 Å, c = 3.955 Å
Hf ×2 at 0.5000 0.0000 0.0000; neighbours 14 Pd at 2.75–3.90 Å, 4 Hf at 3.95 Å
Pd ×4 at 0.5000 0.3355 0.0000; neighbours 3 Hf at 2.75–3.90 Å, 10 Pd at 2.75–2.80 Å
Pd ×2 at 0.0000 0.0000 0.5000; neighbours 8 Pd at 2.75–2.77 Å, 4 Hf at 2.80 Å
Pd ×4 at 0.0000 0.3329 0.5000; neighbours 10 Pd at 2.76–2.80 Å, 2 Hf at 2.77 Å
Volume 90.8 Å³ per formula unit, formation energy -93 kcal/mol

Mg6CrCo
Space group Amm2 (No. 38), 16 atoms in the conventional cell
Cell: a = 4.839 Å, b = 6.060 Å, c = 10.499 Å
Mg ×4 at 0.5000 0.7415 0.0896; neighbours 2 Co at 2.87–3.19 Å, 8 Mg at 2.93–3.13 Å, 2 Cr at 2.96 Å
Mg ×2 at 0.5000 0.0000 0.3358; neighbours 10 Mg at 3.01–3.04 Å, 2 Co at 3.03 Å
Mg ×4 at 0.0000 0.2638 0.4112; neighbours 8 Mg at 2.86–3.20 Å, 2 Cr at 2.89–3.17 Å, 2 Co at 2.95 Å
Mg ×2 at 0.0000 0.0000 0.1657; neighbours 10 Mg at 2.99–3.03 Å, 2 Cr at 3.03 Å
Cr ×2 at 0.0000 0.5000 0.1721; neighbours 10 Mg at 2.89–3.17 Å, 2 Co at 2.90 Å
Co ×2 at 0.5000 0.5000 0.3249; neighbours 10 Mg at 2.87–3.19 Å, 2 Cr at 2.90 Å
Volume 153.9 Å³ per formula unit, formation energy 43 kcal/mol

GaW2N3
Space group P-1 (No. 2), 24 atoms in the conventional cell
Cell: a = 5.555 Å, b = 6.095 Å, c = 8.778 Å, α = 79.83 °, β = 78.63 °, γ = 81.87 °
Ga ×2 at 0.9868 0.7203 0.4742; neighbours 2 N at 1.91–2.00 Å, 1 W at 2.62 Å
Ga ×2 at 0.0987 0.3176 0.8015; neighbours 1 N at 1.98 Å, 1 W at 2.65 Å
W ×2 at 0.6302 0.9124 0.8369; neighbours 6 N at 1.98–2.19 Å, 2 W at 2.76–2.84 Å
W ×2 at 0.5405 0.4997 0.6690; neighbours 5 N at 1.98–2.22 Å, 2 W at 2.79–2.84 Å
W ×2 at 0.2907 0.9310 0.6425; neighbours 5 N at 1.98–2.30 Å, 1 Ga at 2.62 Å, 3 W at 2.76–2.86 Å
W ×2 at 0.2338 0.6439 0.9400; neighbours 4 N at 1.91–2.16 Å, 1 Ga at 2.65 Å, 3 W at 2.84–2.86 Å
N ×2 at 0.4339 0.1737 0.7251; neighbours 1 Ga at 1.98 Å, 3 W at 2.02–2.10 Å
N ×2 at 0.6675 0.8387 0.5971; neighbours 1 Ga at 2.00 Å, 4 W at 2.07–2.30 Å
N ×2 at 0.6190 0.5670 0.8665; neighbours 4 W at 1.99–2.16 Å
N ×2 at 0.6739 0.1130 0.9811; neighbours 3 W at 1.91–2.09 Å
N ×2 at 0.6928 0.3452 0.4700; neighbours 1 Ga at 1.91 Å, 3 W at 1.98–2.10 Å
N ×2 at 0.0090 0.8324 0.8052; neighbours 3 W at 1.98–2.07 Å
Volume 71.3 Å³ per formula unit, formation energy 13 kcal/mol

Nb2SiTe4
Space group P2_1/c (No. 14), 28 atoms in the conventional cell
Cell: a = 6.324 Å, b = 7.854 Å, c = 14.835 Å, β = 107.48 °
Nb ×4 at 0.8537 0.5376 0.2503; neighbours 2 Si at 2.73–2.81 Å, 6 Te at 2.82–2.94 Å, 3 Nb at 2.87–3.45 Å
Nb ×4 at 0.6462 0.2872 0.7499; neighbours 2 Si at 2.73–2.81 Å, 6 Te at 2.82–2.94 Å, 3 Nb at 2.87–3.45 Å
Si ×4 at 0.2500 0.1248 0.7503; neighbours 4 Te at 2.70 Å, 4 Nb at 2.73–2.81 Å
Te ×4 at 0.6199 0.4836 0.3832; neighbours 1 Si at 2.70 Å, 3 Nb at 2.82–2.94 Å, 1 Te at 3.30 Å
Te ×4 at 0.8798 0.2674 0.1171; neighbours 1 Si at 2.71 Å, 3 Nb at 2.82–2.94 Å, 1 Te at 3.30 Å
Te ×4 at 0.5674 0.9836 0.3826; neighbours 1 Si at 2.70 Å, 3 Nb at 2.82–2.94 Å, 1 Te at 3.30 Å
Te ×4 at 0.9335 0.7658 0.1170; neighbours 1 Si at 2.71 Å, 3 Nb at 2.82–2.94 Å, 1 Te at 3.30 Å
Volume 175.7 Å³ per formula unit, formation energy -92 kcal/mol

TbGdIr2
Space group Fm-3m (No. 225), 16 atoms in the conventional cell
Cell: a = 6.842 Å
Tb ×4 at 0.5000 0.5000 0.0000; neighbours 8 Ir at 2.96 Å, 6 Gd at 3.42 Å, 12 Tb at 4.84 Å
Gd ×4 at 0.5000 0.0000 0.0000; neighbours 8 Ir at 2.96 Å, 6 Tb at 3.42 Å, 12 Gd at 4.84 Å
Ir ×8 at 0.7500 0.7500 0.2500; neighbours 4 Gd at 2.96 Å, 4 Tb at 2.96 Å, 6 Ir at 3.42 Å
Volume 80.1 Å³ per formula unit, formation energy -64 kcal/mol

Hg3AsO5
Space group P2_1/c (No. 14), 36 atoms in the conventional cell
Cell: a = 6.914 Å, b = 8.992 Å, c = 10.486 Å, β = 122.26 °
Hg ×4 at 0.8403 0.1367 0.8465; neighbours 4 O at 2.04–2.60 Å
Hg ×4 at 0.7261 0.0060 0.4847; neighbours 6 O at 2.13–2.61 Å
Hg ×4 at 0.5422 0.3698 0.5549; neighbours 3 O at 2.19–2.62 Å, 1 Hg at 2.54 Å
As ×4 at 0.1983 0.2403 0.2120; neighbours 4 O at 1.68–1.72 Å
O ×4 at 0.6401 0.1369 0.6162; neighbours 4 Hg at 2.04–2.51 Å
O ×4 at 0.1656 0.2299 0.3595; neighbours 1 As at 1.68 Å, 3 Hg at 2.49–2.62 Å
O ×4 at 0.4564 0.1783 0.2579; neighbours 1 As at 1.68 Å, 2 Hg at 2.53–2.61 Å
O ×4 at 0.9862 0.1288 0.0769; neighbours 1 As at 1.72 Å, 2 Hg at 2.06–2.60 Å
O ×4 at 0.1487 0.4179 0.1460; neighbours 1 As at 1.70 Å, 2 Hg at 2.13–2.57 Å
Volume 137.8 Å³ per formula unit, formation energy -184 kcal/mol

Tl2TiGe3O9
Space group P6_3/m (No. 176), 30 atoms in the conventional cell
Cell: a = 6.941 Å, c = 10.315 Å
Ti ×2 at 0.0000 0.0000 0.0000; neighbours 6 O at 1.95 Å
Tl ×4 at 0.6667 0.3333 0.9446; neighbours 3 O at 2.79 Å
Ge ×6 at 0.8791 0.6334 0.2500; neighbours 4 O at 1.72–1.78 Å
O ×12 at 0.2304 0.9999 0.8923; neighbours 1 Ge at 1.72 Å, 1 Ti at 1.95 Å, 1 Tl at 2.79 Å
O ×6 at 0.0650 0.5900 0.7500; neighbours 2 Ge at 1.76–1.78 Å
Volume 215.2 Å³ per formula unit, formation energy -690 kcal/mol